Relaxed crystal structures (computed, machine-learned potential, ±0.03 eV per atom)

Sr3CaTi4O12
Space group C2 (No. 5), 40 atoms in the conventional cell
Cell: a = 9.466 Å, b = 5.507 Å, c = 9.455 Å, β = 109.27 °
Sr ×2; neighbours 12 O at 2.60–2.91 Å
Sr ×4; neighbours 12 O at 2.49–3.02 Å
Ca ×2; neighbours 12 O at 2.45–3.02 Å
Ti ×4; neighbours 6 O at 1.88–2.02 Å
Ti ×4; neighbours 6 O at 1.89–2.02 Å
O ×4; neighbours 2 Ti at 1.94 Å, 3 Sr at 2.49–3.02 Å, 1 Ca at 2.75 Å
O ×2; neighbours 2 Ti at 1.95 Å, 2 Ca at 2.49–3.01 Å, 2 Sr at 2.75 Å
O ×2; neighbours 2 Ti at 1.95 Å, 4 Sr at 2.60–2.91 Å
O ×4; neighbours 2 Ti at 1.89–2.02 Å, 4 Sr at 2.60–2.88 Å
O ×4; neighbours 2 Ti at 1.89–2.02 Å, 2 Ca at 2.45–3.02 Å, 2 Sr at 2.68–2.82 Å
O ×4; neighbours 2 Ti at 1.89–2.02 Å, 1 Ca at 2.55 Å, 3 Sr at 2.62–2.90 Å
O ×4; neighbours 2 Ti at 1.88–2.02 Å, 3 Sr at 2.62–2.86 Å, 1 Ca at 2.88 Å
Volume 232.6 Å³ per formula unit, formation energy -69.23 eV per formula unit

---

Sr2CaTi3O9
Space group P1 (No. 1), 60 atoms in the conventional cell
Cell: a = 5.483 Å, b = 9.469 Å, c = 13.408 Å, α = 89.62 °, β = 89.91 °, γ = 89.91 °
Sr ×1; neighbours 12 O at 2.54–3.00 Å
Sr ×1; neighbours 12 O at 2.53–3.00 Å
Sr ×1; neighbours 12 O at 2.51–2.97 Å
Sr ×1; neighbours 12 O at 2.48–3.01 Å
Sr ×1; neighbours 12 O at 2.50–3.07 Å
Sr ×1; neighbours 12 O at 2.52–3.07 Å
Sr ×1; neighbours 12 O at 2.51–3.07 Å
Sr ×1; neighbours 12 O at 2.51–3.10 Å
Ca ×1; neighbours 12 O at 2.44–3.11 Å
Ca ×1; neighbours 12 O at 2.43–3.09 Å
Ca ×1; neighbours 12 O at 2.43–3.07 Å
Ca ×1; neighbours 12 O at 2.42–3.12 Å
Ti ×1; neighbours 6 O at 1.86–2.08 Å
Ti ×1; neighbours 6 O at 1.86–2.06 Å
Ti ×1; neighbours 6 O at 1.86–2.07 Å
Ti ×1; neighbours 6 O at 1.87–2.05 Å
Ti ×1; neighbours 6 O at 1.87–2.05 Å
Ti ×1; neighbours 6 O at 1.87–2.04 Å
Ti ×1; neighbours 6 O at 1.86–2.06 Å
Ti ×1; neighbours 6 O at 1.86–2.07 Å
Ti ×1; neighbours 6 O at 1.86–2.07 Å
Ti ×1; neighbours 6 O at 1.87–2.06 Å
Ti ×1; neighbours 6 O at 1.87–2.06 Å
Ti ×1; neighbours 6 O at 1.87–2.04 Å
O ×1; neighbours 2 Ti at 1.87–2.06 Å, 1 Ca at 2.50 Å, 3 Sr at 2.64–3.07 Å
O ×1; neighbours 2 Ti at 1.87–2.07 Å, 2 Ca at 2.47–2.54 Å, 2 Sr at 2.83–3.10 Å
O ×1; neighbours 2 Ti at 1.87–2.08 Å, 1 Ca at 2.49 Å, 3 Sr at 2.66–3.07 Å
O ×1; neighbours 2 Ti at 1.89–2.00 Å, 3 Sr at 2.53–2.74 Å, 1 Ca at 3.06 Å
O ×1; neighbours 2 Ti at 1.89–2.00 Å, 2 Sr at 2.51–2.80 Å, 2 Ca at 2.63–3.07 Å
O ×1; neighbours 2 Ti at 1.87–2.02 Å, 3 Sr at 2.51–2.76 Å, 1 Ca at 3.09 Å
O ×1; neighbours 2 Ti at 1.86–2.05 Å, 3 Sr at 2.51–3.00 Å, 1 Ca at 2.74 Å
O ×1; neighbours 2 Ti at 1.86–2.05 Å, 3 Sr at 2.52–3.00 Å, 1 Ca at 2.73 Å
O ×1; neighbours 2 Ti at 1.86–2.04 Å, 2 Sr at 2.48–2.68 Å, 2 Ca at 2.73–3.12 Å
O ×1; neighbours 2 Ti at 1.90–2.03 Å, 2 Ca at 2.51–2.57 Å, 2 Sr at 2.81–3.07 Å
O ×1; neighbours 2 Ti at 1.89–2.03 Å, 1 Ca at 2.59 Å, 3 Sr at 2.60–2.91 Å
O ×1; neighbours 2 Ti at 1.90–2.02 Å, 1 Ca at 2.58 Å, 3 Sr at 2.59–2.90 Å
O ×1; neighbours 2 Ti at 1.86–2.04 Å, 2 Sr at 2.50–2.75 Å, 2 Ca at 2.65–3.10 Å
O ×1; neighbours 2 Ti at 1.86–2.06 Å, 3 Sr at 2.53–3.00 Å, 1 Ca at 2.67 Å
O ×1; neighbours 2 Ti at 1.86–2.06 Å, 3 Sr at 2.53–2.99 Å, 1 Ca at 2.67 Å
O ×1; neighbours 2 Ti at 1.89–2.02 Å, 1 Ca at 2.62 Å, 3 Sr at 2.63–2.86 Å
O ×1; neighbours 2 Ti at 1.90–2.01 Å, 1 Ca at 2.60 Å, 3 Sr at 2.64–2.86 Å
O ×1; neighbours 2 Ti at 1.90–2.03 Å, 2 Ca at 2.58 Å, 2 Sr at 2.78–3.01 Å
O ×1; neighbours 2 Ti at 1.87–2.06 Å, 1 Ca at 2.57 Å, 3 Sr at 2.64–3.00 Å
O ×1; neighbours 2 Ti at 1.87–2.07 Å, 2 Ca at 2.52–2.55 Å, 2 Sr at 2.83–3.06 Å
O ×1; neighbours 2 Ti at 1.87–2.07 Å, 1 Ca at 2.55 Å, 3 Sr at 2.65–3.03 Å
O ×1; neighbours 2 Ti at 1.88–2.01 Å, 3 Sr at 2.54–2.82 Å, 1 Ca at 3.03 Å
O ×1; neighbours 2 Ti at 1.89–2.00 Å, 2 Sr at 2.52–2.83 Å, 2 Ca at 2.58–3.05 Å
O ×1; neighbours 2 Ti at 1.87–2.02 Å, 3 Sr at 2.52–2.83 Å, 1 Ca at 3.07 Å
O ×1; neighbours 2 Ti at 1.91–1.97 Å, 2 Ca at 2.48–3.01 Å, 2 Sr at 2.68–2.84 Å
O ×1; neighbours 2 Ti at 1.90–1.97 Å, 3 Ca at 2.46–3.03 Å, 1 Sr at 2.87 Å
O ×1; neighbours 2 Ti at 1.89–1.96 Å, 3 Ca at 2.45–3.05 Å, 1 Sr at 2.64 Å
O ×1; neighbours 2 Ti at 1.91–1.97 Å, 2 Ca at 2.43–3.09 Å, 2 Sr at 2.54–2.96 Å
O ×1; neighbours 2 Ti at 1.90–1.97 Å, 2 Ca at 2.44–3.07 Å, 2 Sr at 2.53–2.97 Å
O ×1; neighbours 2 Ti at 1.90–1.96 Å, 4 Ca at 2.42–3.11 Å
O ×1; neighbours 2 Ti at 1.93–2.01 Å, 4 Sr at 2.51–2.98 Å
O ×1; neighbours 2 Ti at 1.93–1.99 Å, 4 Sr at 2.51–2.97 Å
O ×1; neighbours 2 Ti at 1.92–2.02 Å, 4 Sr at 2.50–2.98 Å
O ×1; neighbours 2 Ti at 1.93–1.99 Å, 4 Sr at 2.54–2.94 Å
O ×1; neighbours 2 Ti at 1.93–2.01 Å, 4 Sr at 2.54–2.95 Å
O ×1; neighbours 2 Ti at 1.93–2.01 Å, 4 Sr at 2.53–2.95 Å
Volume 174.0 Å³ per formula unit, formation energy -51.88 eV per formula unit

---

SrCaTi4O12
Space group Amm2 (No. 38), 36 atoms in the conventional cell
Cell: a = 7.802 Å, b = 7.961 Å, c = 7.439 Å
Sr ×2; neighbours 12 O at 2.55–3.30 Å
Ca ×2; neighbours 12 O at 2.38–3.07 Å
Ti ×8; neighbours 6 O at 1.82–2.18 Å
O ×8; neighbours 2 Ti at 1.82–1.98 Å, 1 Sr at 2.55 Å, 1 Ca at 3.04 Å
O ×4; neighbours 2 Ti at 2.18 Å, 1 Ca at 2.48 Å, 1 Sr at 2.62 Å
O ×4; neighbours 2 Ti at 1.85 Å, 1 Ca at 2.42 Å, 1 Sr at 3.30 Å
O ×4; neighbours 2 Ti at 1.87 Å, 2 Ca at 2.38–3.07 Å
O ×4; neighbours 2 Ti at 2.08 Å, 2 Sr at 2.71–2.76 Å
Volume 231.1 Å³ per formula unit, formation energy -48.14 eV per formula unit

---

Sr2CaTi3O9
Space group Pm (No. 6), 60 atoms in the conventional cell
Cell: a = 5.485 Å, b = 23.109 Å, c = 5.492 Å, β = 90.10 °
Sr ×2; neighbours 12 O at 2.53–2.99 Å
Sr ×2; neighbours 12 O at 2.47–3.07 Å
Sr ×1; neighbours 12 O at 2.52–2.97 Å
Sr ×2; neighbours 12 O at 2.48–3.09 Å
Sr ×1; neighbours 12 O at 2.54–3.04 Å
Ca ×1; neighbours 12 O at 2.41–3.13 Å
Ca ×2; neighbours 12 O at 2.44–3.07 Å
Ca ×1; neighbours 12 O at 2.44–3.14 Å
Ti ×2; neighbours 6 O at 1.87–2.04 Å
Ti ×2; neighbours 6 O at 1.86–2.07 Å
Ti ×2; neighbours 6 O at 1.87–2.05 Å
Ti ×2; neighbours 6 O at 1.85–2.09 Å
Ti ×2; neighbours 6 O at 1.86–2.05 Å
Ti ×2; neighbours 6 O at 1.86–2.06 Å
O ×1; neighbours 2 Ti at 1.92 Å, 4 Ca at 2.41–3.13 Å
O ×2; neighbours 2 Ti at 1.94 Å, 2 Ca at 2.44–3.07 Å, 2 Sr at 2.53–2.97 Å
O ×1; neighbours 2 Ti at 1.92 Å, 4 Ca at 2.44–3.08 Å
O ×2; neighbours 2 Ti at 1.94 Å, 2 Ca at 2.48–3.01 Å, 2 Sr at 2.70–2.83 Å
O ×2; neighbours 2 Ti at 1.96 Å, 4 Sr at 2.53–2.96 Å
O ×1; neighbours 2 Ti at 1.96 Å, 4 Sr at 2.55–2.93 Å
O ×2; neighbours 2 Ti at 1.96 Å, 4 Sr at 2.50–2.98 Å
O ×1; neighbours 2 Ti at 1.96 Å, 4 Sr at 2.52–2.97 Å
O ×2; neighbours 2 Ti at 1.87–2.09 Å, 2 Ca at 2.48–2.58 Å, 2 Sr at 2.81–3.09 Å
O ×2; neighbours 2 Ti at 1.87–2.06 Å, 1 Ca at 2.52 Å, 3 Sr at 2.64–3.04 Å
O ×2; neighbours 2 Ti at 1.87–2.05 Å, 1 Ca at 2.56 Å, 3 Sr at 2.62–3.00 Å
O ×2; neighbours 2 Ti at 1.88–2.07 Å, 2 Ca at 2.52–2.59 Å, 2 Sr at 2.77–3.07 Å
O ×2; neighbours 2 Ti at 1.90–2.01 Å, 1 Ca at 2.57 Å, 3 Sr at 2.63–2.85 Å
O ×2; neighbours 2 Ti at 1.90–2.02 Å, 1 Ca at 2.60 Å, 3 Sr at 2.62–2.87 Å
O ×2; neighbours 2 Ti at 1.85–2.07 Å, 2 Sr at 2.47–2.77 Å, 2 Ca at 2.63–3.14 Å
O ×2; neighbours 2 Ti at 1.86–2.04 Å, 3 Sr at 2.54–2.96 Å, 1 Ca at 2.75 Å
O ×2; neighbours 2 Ti at 1.86–2.05 Å, 3 Sr at 2.53–2.99 Å, 1 Ca at 2.72 Å
O ×2; neighbours 2 Ti at 1.89–2.00 Å, 3 Sr at 2.55–2.74 Å, 1 Ca at 3.02 Å
O ×2; neighbours 2 Ti at 1.86–2.04 Å, 2 Sr at 2.48–2.84 Å, 2 Ca at 2.58–3.13 Å
O ×2; neighbours 2 Ti at 1.88–2.00 Å, 3 Sr at 2.54–2.80 Å, 1 Ca at 3.03 Å
Volume 174.0 Å³ per formula unit, formation energy -51.89 eV per formula unit